# Crystal structure (computed, ±0.03 eV per atom)

Cs4Ta2S11
Space group Pca2_1 (No. 29), 68 atoms in the conventional cell
Cell: a = 13.766 Å, b = 7.971 Å, c = 18.131 Å
Cs ×4 at 0.7669 0.6572 0.6275; neighbours 9 S at 3.30–4.38 Å
Cs ×4 at 0.5703 0.1811 0.5295; neighbours 12 S at 3.42–4.50 Å
Cs ×4 at 0.4566 0.8047 0.7277; neighbours 12 S at 3.48–4.37 Å
Cs ×4 at 0.2945 0.1875 0.8782; neighbours 10 S at 3.45–3.95 Å
Ta ×4 at 0.5782 0.2613 0.9729; neighbours 7 S at 2.23–2.83 Å
Ta ×4 at 0.6276 0.2213 0.7861; neighbours 7 S at 2.23–2.81 Å
S ×4 at 0.4405 0.2552 0.0379; neighbours 1 Ta at 2.23 Å, 5 Cs at 3.36–4.50 Å
S ×4 at 0.5297 0.4596 0.8733; neighbours 1 S at 2.08 Å, 2 Ta at 2.49–2.81 Å, 3 Cs at 3.90–4.26 Å
S ×4 at 0.6940 0.2655 0.0765; neighbours 1 S at 2.07 Å, 1 Ta at 2.46 Å, 3 Cs at 3.30–3.48 Å
S ×4 at 0.6732 0.0318 0.0288; neighbours 1 S at 2.07 Å, 1 Ta at 2.47 Å, 5 Cs at 3.58–4.23 Å
S ×4 at 0.5721 0.4155 0.6877; neighbours 1 S at 2.08 Å, 1 Ta at 2.48 Å, 4 Cs at 3.42–4.38 Å
S ×4 at 0.6129 0.5605 0.9582; neighbours 1 S at 2.08 Å, 1 Ta at 2.45 Å, 3 Cs at 3.50–3.57 Å
S ×4 at 0.4664 0.2562 0.7302; neighbours 1 S at 2.08 Å, 1 Ta at 2.45 Å, 5 Cs at 3.39–4.37 Å
S ×4 at 0.8070 0.0158 0.2186; neighbours 1 Ta at 2.23 Å, 5 Cs at 3.45–4.04 Å
S ×4 at 0.7388 0.4192 0.3028; neighbours 1 S at 2.08 Å, 1 Ta at 2.44 Å, 3 Cs at 3.45–3.70 Å
S ×4 at 0.7504 0.2445 0.3872; neighbours 1 S at 2.08 Å, 2 Ta at 2.49–2.83 Å, 3 Cs at 3.50–4.08 Å
S ×4 at 0.9593 0.0444 0.3783; neighbours 2 Ta at 2.49 Å, 4 Cs at 3.53–3.95 Å
Volume 497.4 Å³ per formula unit, formation energy -19.16 eV per formula unit